## Crystal structures of NiAlW2O8 (computed, ±1.9 kcal/mol)

A) P-1, 121.8 Å³ per formula unit, relative energy 0.0 kcal/mol
   Al: 6 O at 1.80–2.00 Å
   Ni: 6 O at 1.96–2.13 Å
   W: 6 O at 1.80–2.10 Å, 0 to 1 W at 2.67 Å
   O: 1 to 2 W at 1.80–2.10 Å, 0 to 1 Al at 1.80–2.00 Å, 0 to 1 Ni at 1.96–2.13 Å
B) P-1, 122.1 Å³ per formula unit, relative energy 1.5 kcal/mol
   Al: 6 O at 1.84–2.09 Å
   Ni: 6 O at 1.91–2.12 Å
   W: 6 O at 1.78–2.18 Å, 0 to 1 W at 2.66 Å
   O: 1 to 2 W at 1.78–2.18 Å, 0 to 1 Al at 1.84–2.09 Å, 0 to 1 Ni at 1.91–2.12 Å
C) P-1, 126.9 Å³ per formula unit, relative energy 32.0 kcal/mol
   Al: 6 O at 1.85–2.04 Å
   Ni: 4 O at 1.83–2.33 Å
   W: 6 O at 1.78–2.15 Å
   O: 1 to 2 W at 1.78–2.15 Å, 0 to 1 Al at 1.85–2.04 Å, 0 to 1 Ni at 1.83–2.33 Å

## Crystal structures of NiAs2 (±7 meV/atom)

A) Pa-3, 46.9 Å³ per formula unit, energy above the lowest 5 meV/atom; a = 5.724 Å
   Ni (0.500, 0.500, 0.500): 6 As at 2.38 Å
   As (0.878, 0.878, 0.878): 3 Ni at 2.38 Å, 1 As at 2.42 Å
B) Pbca, 47.6 Å³ per formula unit, energy above the lowest 4 meV/atom; a = 5.751 Å, b = 5.800 Å, c = 11.413 Å
   Ni (0.497, 0.676, 0.872): 6 As at 2.35–2.39 Å
   As (0.620, 0.556, 0.681): 3 Ni at 2.35–2.39 Å, 1 As at 2.44 Å
   As (0.866, 0.809, 0.932): 3 Ni at 2.36–2.38 Å, 1 As at 2.44 Å
C) Pnnm, 48.2 Å³ per formula unit, energy above the lowest 0 meV/atom; a = 4.720 Å, b = 5.772 Å, c = 3.540 Å
   Ni (0.500, 0.500, 0.500): 6 As at 2.34–2.38 Å
   As (0.704, 0.131, 0.500): 3 Ni at 2.34–2.38 Å, 1 As at 2.44 Å

## Crystal structures of NiAuO2 (±3 kJ/mol)

A) P6_3/mmc, 44.8 Å³ per formula unit, relative energy 0.0 kJ/mol; a = 2.937 Å, c = 11.990 Å
   Ni (0.000, 0.000, 0.000): 6 O at 1.96 Å
   Au (0.667, 0.333, 0.750): 2 O at 2.01 Å
   O (0.333, 0.667, 0.417): 3 Ni at 1.96 Å, 1 Au at 2.01 Å

B) R-3m, 44.8 Å³ per formula unit, relative energy 0.0 kJ/mol; a = 2.937 Å, c = 17.988 Å
   Ni (0.667, 0.333, 0.833): 6 O at 1.96 Å
   Au (0.333, 0.667, 0.667): 2 O at 2.01 Å
   O (0.000, 0.000, 0.888): 3 Ni at 1.96 Å, 1 Au at 2.01 Å